Crystal structure (computed, from a machine-learned potential, ±0.05 eV per atom)

### BeTi
Space group Pm-3m (No. 221), 2 atoms in the conventional cell
Cell: a = 2.931 Å
Ti ×1 at 0.5000 0.5000 0.5000
Be ×1 at 0.0000 0.0000 0.0000
Volume 25.2 Å³ per formula unit, formation energy -0.31 eV per formula unit


Crystal structures (±5 kJ/mol per atom)

BeTi3
Space group I4/mmm (No. 139), 8 atoms in the conventional cell
Cell: a = 3.852 Å, c = 8.145 Å
Ti ×4 at 0.0000 0.5000 0.2500
Ti ×2 at 0.0000 0.0000 0.5000
Be ×2 at 0.0000 0.0000 0.0000
Volume 60.4 Å³ per formula unit, formation energy 14 kJ/mol
Same arrangement of atoms: Y3Sn, Hf3Sn, Pm3Au

Be17Ti2
Space group P6_3/mmc (No. 194), 38 atoms in the conventional cell
Cell: a = 7.328 Å, c = 7.158 Å
Ti ×2 at 0.0000 0.0000 0.2500
Ti ×2 at 0.3333 0.6667 0.7500
Be ×4 at 0.3333 0.6667 0.3979
Be ×6 at 0.5000 0.5000 0.5000
Be ×12 at 0.3306 0.3696 0.2500
Be ×12 at 0.1643 0.8357 0.5148
Volume 166.4 Å³ per formula unit, formation energy -348 kJ/mol
Same arrangement of atoms: Dy2Al17, Tb2Al17, Er2Al17

Be2Ti
Space group Fd-3m (No. 227), 24 atoms in the conventional cell, origin choice 2
Cell: a = 6.421 Å
Ti ×8 at 0.8750 0.3750 0.3750
Be ×16 at 0.5000 0.0000 0.0000
Volume 33.1 Å³ per formula unit, formation energy -49 kJ/mol
Same arrangement of atoms: CeNi2, Fe2Ni, DyRh2, UIr2

BeTi2Zn
Space group Fm-3m (No. 225), 16 atoms in the conventional cell
Cell: a = 6.101 Å
Ti ×8 at 0.2500 0.2500 0.7500
Be ×4 at 0.5000 0.5000 0.5000
Zn ×4 at 0.5000 0.0000 0.5000
Volume 56.8 Å³ per formula unit, formation energy -47 kJ/mol
Same arrangement of atoms: Pa2BiTe, MgLu2Cd, Pm2HgSi, Yb2RhZn